## Crystal structure (calculated, machine-learned potential, ±0.7 kcal/mol per atom)

Li6CrVC2P2O14
Space group Pm (No. 6), 26 atoms in the conventional cell
Cell: a = 4.883 Å, b = 6.406 Å, c = 8.498 Å, β = 96.04 °
Li ×1 at 0.1933 0.0000 0.1033; neighbours 4 O at 1.88–2.12 Å
Li ×2 at 0.7221 0.7696 0.2717; neighbours 5 O at 2.12–2.20 Å
Li ×2 at 0.2747 0.2750 0.7290; neighbours 5 O at 2.06–2.23 Å
Li ×1 at 0.8041 0.5000 0.8880; neighbours 4 O at 1.81–2.06 Å
V ×1 at 0.7938 0.0000 0.6724; neighbours 6 O at 2.04–2.21 Å
Cr ×1 at 0.1999 0.5000 0.3319; neighbours 6 O at 2.03–2.39 Å
P ×1 at 0.2688 0.0000 0.4098; neighbours 4 O at 1.51–1.55 Å
P ×1 at 0.7378 0.5000 0.5936; neighbours 4 O at 1.53 Å
C ×1 at 0.3269 0.5000 0.0377; neighbours 3 O at 1.27–1.30 Å
C ×1 at 0.6657 0.0000 0.9594; neighbours 3 O at 1.28 Å
O ×1 at 0.0713 0.5000 0.0523; neighbours 1 C at 1.27 Å, 1 Li at 1.81 Å, 1 Cr at 2.39 Å
O ×1 at 0.5965 0.0000 0.1007; neighbours 1 C at 1.28 Å, 3 Li at 1.97–2.12 Å
O ×1 at 0.4968 0.5000 0.1666; neighbours 1 C at 1.30 Å, 1 Cr at 2.12 Å, 2 Li at 2.19 Å
O ×2 at 0.1596 0.8134 0.3063; neighbours 1 P at 1.55 Å, 1 Cr at 2.03 Å, 2 Li at 2.12–2.14 Å
O ×1 at 0.8282 0.5000 0.4270; neighbours 1 P at 1.53 Å, 1 Cr at 2.06 Å, 2 Li at 2.20 Å
O ×1 at 0.5869 0.0000 0.4293; neighbours 1 P at 1.54 Å, 2 Li at 2.14 Å, 1 V at 2.20 Å
O ×1 at 0.4222 0.5000 0.5821; neighbours 1 P at 1.53 Å, 2 Li at 2.08 Å, 1 Cr at 2.28 Å
O ×1 at 0.1691 0.0000 0.5727; neighbours 1 P at 1.51 Å, 1 V at 2.10 Å, 2 Li at 2.23 Å
O ×2 at 0.8539 0.6850 0.6946; neighbours 1 P at 1.54 Å, 1 V at 2.04 Å, 2 Li at 2.06 Å
O ×1 at 0.4825 0.0000 0.8378; neighbours 1 C at 1.29 Å, 1 V at 2.18 Å, 2 Li at 2.19 Å
O ×1 at 0.4176 0.5000 0.9015; neighbours 1 C at 1.28 Å, 3 Li at 1.90–2.12 Å
O ×1 at 0.9179 0.0000 0.9307; neighbours 1 C at 1.28 Å, 1 Li at 1.88 Å, 1 V at 2.21 Å
Volume 264.3 Å³ per formula unit, formation energy −1376 kcal/mol

---

## Crystal structure (±0.03 eV/atom)

Li4Cr2C4SO16
Space group Fddd (No. 70), 216 atoms in the conventional cell, origin choice 2
Cell: a = 12.504 Å, b = 12.905 Å, c = 13.985 Å
Li ×16 at 0.6250 0.8289 0.6250
Li ×16 at 0.4191 0.6250 0.6250
Cr ×16 at 0.7500 0.0000 0.7500
C ×32 at 0.4743 0.7790 0.4571
S ×8 at 0.8750 0.8750 0.3750
O ×32 at 0.4836 0.8503 0.5198
O ×32 at 0.8049 0.8068 0.4322
O ×32 at 0.5374 0.7737 0.3856
O ×32 at 0.6496 0.9615 0.5323
Volume 282.1 Å³ per formula unit, formation energy -1.893 eV/atom